# Crystal structure (calculated, ±3 kJ/mol per atom)

### Ca8Mn8O21
Space group P1 (No. 1), 148 atoms in the conventional cell
Cell: a = 10.738 Å, b = 10.788 Å, c = 14.960 Å, α = 89.93 °, β = 89.61 °, γ = 89.44 °
Ca: neighbours 7 to 11 O at 2.24–3.15 Å
Mn: neighbours 4 to 6 O at 1.80–2.32 Å
O: neighbours 1 to 2 Mn at 1.80–2.32 Å, 2 to 4 Ca at 2.24–3.15 Å
Volume 433.2 Å³ per formula unit, formation energy -9086 kJ/mol